Relaxed crystal structures (calculated, from a machine-learned potential, ±5 kJ/mol per atom)

DyAlO3
Space group R-3c (No. 167), 30 atoms in the conventional cell
Cell: a = 5.246 Å, c = 12.602 Å
Dy ×6 at 0.0000 0.0000 0.2500; neighbours 12 O at 2.25–3.00 Å
Al ×6 at 0.6667 0.3333 0.3333; neighbours 6 O at 1.88 Å
O ×18 at 0.9046 0.6667 0.4167; neighbours 2 Al at 1.88 Å, 4 Dy at 2.25–3.00 Å
Volume 50.1 Å³ per formula unit, formation energy -1795 kJ/mol

DyPdAl
Space group Pnma (No. 62), 12 atoms in the conventional cell
Cell: a = 6.874 Å, b = 4.385 Å, c = 7.714 Å
Dy ×4 at 0.5304 0.2500 0.3185; neighbours 6 Pd at 2.84–3.79 Å, 6 Al at 3.06–3.26 Å, 6 Dy at 3.58–4.39 Å
Al ×4 at 0.6454 0.2500 0.9358; neighbours 4 Pd at 2.59–2.65 Å, 6 Dy at 3.06–3.26 Å
Pd ×4 at 0.7737 0.2500 0.6159; neighbours 4 Al at 2.59–2.65 Å, 6 Dy at 2.84–3.79 Å
Volume 58.1 Å³ per formula unit, formation energy -266 kJ/mol

Dy2Pd3Al9
Space group Cmcm (No. 63), 56 atoms in the conventional cell
Cell: a = 13.082 Å, b = 7.615 Å, c = 9.406 Å
Dy ×8 at 0.1621 0.1675 0.7500; neighbours 11 Al at 3.03–3.17 Å, 6 Pd at 3.41–3.46 Å, 3 Dy at 4.24–4.45 Å
Al ×4 at 0.0000 0.8708 0.7500; neighbours 2 Pd at 2.55 Å, 6 Al at 2.75 Å, 2 Dy at 3.10 Å
Al ×16 at 0.3324 0.3326 0.9231; neighbours 3 Pd at 2.56–2.64 Å, 5 Al at 2.75–2.93 Å, 3 Dy at 3.03–3.08 Å
Al ×8 at 0.0000 0.6671 0.4413; neighbours 3 Pd at 2.59–2.64 Å, 5 Al at 2.77–2.83 Å, 2 Dy at 3.05 Å
Al ×8 at 0.8953 0.5565 0.7500; neighbours 2 Pd at 2.55 Å, 6 Al at 2.74–2.83 Å, 2 Dy at 3.06–3.17 Å
Pd ×8 at 0.1715 0.5000 0.0000; neighbours 8 Al at 2.55–2.64 Å, 4 Dy at 3.45 Å
Pd ×4 at 0.5000 0.5000 0.0000; neighbours 8 Al at 2.55–2.64 Å, 4 Dy at 3.41 Å
Volume 234.2 Å³ per formula unit, formation energy -1000 kJ/mol

PmDyAl2
Space group Fm-3m (No. 225), 16 atoms in the conventional cell
Cell: a = 7.205 Å
Pm ×4 at 0.5000 0.5000 0.5000; neighbours 8 Al at 3.12 Å, 6 Dy at 3.60 Å
Dy ×4 at 0.0000 0.0000 0.0000; neighbours 8 Al at 3.12 Å, 6 Pm at 3.60 Å
Al ×8 at 0.7500 0.7500 0.7500; neighbours 4 Dy at 3.12 Å, 4 Pm at 3.12 Å
Volume 93.5 Å³ per formula unit, formation energy -177 kJ/mol

DyPtAl
Space group Pnma (No. 62), 12 atoms in the conventional cell
Cell: a = 6.881 Å, b = 4.353 Å, c = 7.687 Å
Dy ×4 at 0.4754 0.2500 0.3162; neighbours 6 Pt at 2.86–3.72 Å, 6 Al at 3.06–3.26 Å, 6 Dy at 3.58–4.35 Å
Al ×4 at 0.8516 0.2500 0.5662; neighbours 4 Pt at 2.59–2.63 Å, 6 Dy at 3.06–3.26 Å
Pt ×4 at 0.7249 0.2500 0.8870; neighbours 4 Al at 2.59–2.63 Å, 6 Dy at 2.86–3.72 Å
Volume 57.6 Å³ per formula unit, formation energy -340 kJ/mol

DyRe2Al10
Space group Cmcm (No. 63), 104 atoms in the conventional cell
Cell: a = 9.254 Å, b = 10.280 Å, c = 17.950 Å
Dy ×4 at 0.5000 0.2415 0.7500; neighbours 16 Al at 3.07–3.84 Å, 4 Re at 3.49 Å
Dy ×4 at 0.0000 0.0000 0.5000; neighbours 16 Al at 3.05–3.46 Å, 4 Re at 3.42 Å
Al ×8 at 0.3492 0.0000 0.5000; neighbours 2 Re at 2.66 Å, 9 Al at 2.73–2.97 Å, 1 Dy at 3.23 Å
Al ×16 at 0.7838 0.8721 0.6314; neighbours 2 Re at 2.59 Å, 8 Al at 2.65–3.00 Å, 2 Dy at 3.21–3.36 Å
Al ×8 at 0.6507 0.7384 0.7500; neighbours 7 Al at 2.64–2.88 Å, 2 Re at 2.77 Å, 1 Dy at 3.23 Å
Al ×8 at 0.5000 0.7832 0.0733; neighbours 8 Al at 2.61–2.99 Å, 2 Re at 2.63 Å, 2 Dy at 3.18 Å
Al ×8 at 0.5000 0.5350 0.6745; neighbours 8 Al at 2.66–2.98 Å, 2 Re at 2.68 Å, 2 Dy at 3.15–3.31 Å
Al ×8 at 0.7500 0.7500 0.5000; neighbours 2 Re at 2.54 Å, 8 Al at 2.68–2.84 Å, 2 Dy at 3.46 Å
Al ×8 at 0.5000 0.7501 0.5919; neighbours 7 Al at 2.66–3.00 Å, 2 Re at 2.73 Å, 1 Dy at 3.05 Å
Al ×8 at 0.2863 0.0125 0.7500; neighbours 2 Re at 2.60 Å, 8 Al at 2.64–2.98 Å, 2 Dy at 3.07–3.84 Å
Al ×8 at 0.5000 0.9946 0.6430; neighbours 8 Al at 2.61–2.92 Å, 2 Re at 2.67 Å, 1 Dy at 3.18 Å
Re ×16 at 0.2520 0.1222 0.6208; neighbours 10 Al at 2.54–2.77 Å, 2 Dy at 3.42–3.49 Å
Volume 213.4 Å³ per formula unit, formation energy -447 kJ/mol

* * *

Relaxed crystal structures (±1.2 kcal/mol per atom)

Dy2Rh3Al9
Space group Cmcm (No. 63), 56 atoms in the conventional cell
Cell: a = 12.906 Å, b = 7.544 Å, c = 9.412 Å
Dy ×8 at 0.1620 0.8336 0.2500; neighbours 11 Al at 3.02–3.12 Å, 6 Rh at 3.39–3.45 Å, 3 Dy at 4.18–4.40 Å
Al ×4 at 0.0000 0.1282 0.2500; neighbours 2 Rh at 2.54 Å, 6 Al at 2.74 Å, 2 Dy at 3.05 Å
Al ×16 at 0.8326 0.1681 0.0741; neighbours 3 Rh at 2.53–2.60 Å, 5 Al at 2.74–2.90 Å, 3 Dy at 3.02–3.05 Å
Al ×8 at 0.0000 0.3332 0.5512; neighbours 3 Rh at 2.56–2.60 Å, 5 Al at 2.69–2.85 Å, 2 Dy at 3.08 Å
Al ×8 at 0.8945 0.4451 0.2500; neighbours 2 Rh at 2.54 Å, 6 Al at 2.72–2.85 Å, 2 Dy at 3.02–3.12 Å
Rh ×8 at 0.1719 0.5000 0.0000; neighbours 8 Al at 2.53–2.60 Å, 4 Dy at 3.42–3.45 Å
Rh ×4 at 0.5000 0.5000 0.0000; neighbours 8 Al at 2.54–2.60 Å, 4 Dy at 3.39 Å
Volume 229.1 Å³ per formula unit, formation energy -279 kcal/mol

Dy3Ru4Al12
Space group P6_3/mmc (No. 194), 38 atoms in the conventional cell
Cell: a = 8.742 Å, c = 9.494 Å
Dy ×6 at 0.8073 0.6147 0.7500; neighbours 11 Al at 2.92–3.18 Å, 6 Ru at 3.34–3.76 Å, 2 Dy at 3.69 Å
Al ×6 at 0.4390 0.8779 0.7500; neighbours 2 Ru at 2.55 Å, 8 Al at 2.77–2.98 Å, 2 Dy at 3.01 Å
Al ×12 at 0.1626 0.8374 0.9238; neighbours 3 Ru at 2.57–2.66 Å, 6 Al at 2.73–2.96 Å, 3 Dy at 3.13–3.18 Å
Al ×4 at 0.3333 0.6667 0.0154; neighbours 3 Ru at 2.53 Å, 6 Al at 2.73–2.98 Å, 3 Dy at 3.08 Å
Al ×2 at 0.0000 0.0000 0.7500; neighbours 2 Ru at 2.37 Å, 3 Dy at 2.92 Å, 6 Al at 2.96 Å
Ru ×2 at 0.0000 0.0000 0.0000; neighbours 8 Al at 2.37–2.57 Å, 6 Dy at 3.76 Å
Ru ×6 at 0.5000 0.0000 0.0000; neighbours 8 Al at 2.53–2.66 Å, 4 Dy at 3.34 Å
Volume 314.2 Å³ per formula unit, formation energy -298 kcal/mol

Dy9Al5S21
Space group R3 (No. 146), 210 atoms in the conventional cell
Cell: a = 16.629 Å, c = 18.052 Å
Dy ×9 at 0.3642 0.4940 0.7552; neighbours 7 S at 2.74–2.92 Å
Dy ×9 at 0.6931 0.1552 0.0846; neighbours 8 S at 2.72–3.39 Å
Dy ×9 at 0.6889 0.1601 0.7614; neighbours 7 S at 2.75–2.93 Å
Dy ×9 at 0.6405 0.5087 0.9248; neighbours 7 S at 2.71–2.99 Å
Dy ×9 at 0.6402 0.5110 0.5833; neighbours 8 S at 2.72–3.38 Å
Dy ×9 at 0.9727 0.1712 0.9265; neighbours 7 S at 2.73–2.88 Å
Al ×9 at 0.6637 0.9962 0.9480; neighbours 4 S at 2.21–2.24 Å
Al ×9 at 0.9950 0.3302 0.7813; neighbours 4 S at 2.21–2.25 Å
Al ×3 at 0.6667 0.3333 0.4745; neighbours 6 S at 2.38–2.46 Å
Al ×3 at 0.6667 0.3333 0.1589; neighbours 6 S at 2.31–2.58 Å
Al ×3 at 0.6667 0.3333 0.6577; neighbours 6 S at 2.31–2.58 Å
Al ×3 at 0.6667 0.3333 0.9759; neighbours 6 S at 2.38–2.46 Å
S ×9 at 0.6645 0.9988 0.8255; neighbours 1 Al at 2.21 Å, 3 Dy at 2.74–2.76 Å
S ×9 at 0.9995 0.3325 0.9923; neighbours 1 Al at 2.21 Å, 3 Dy at 2.73–2.77 Å
S ×9 at 0.6816 0.2186 0.9083; neighbours 1 Al at 2.38 Å, 4 Dy at 2.76–3.39 Å
S ×9 at 0.6799 0.2260 0.5609; neighbours 2 Al at 2.46–2.58 Å, 3 Dy at 2.78–2.85 Å
S ×9 at 0.0125 0.8865 0.8893; neighbours 1 Al at 2.31 Å, 3 Dy at 2.73–2.87 Å
S ×9 at 0.6534 0.4404 0.0625; neighbours 2 Al at 2.46–2.58 Å, 3 Dy at 2.79–2.85 Å
S ×9 at 0.6563 0.4479 0.7217; neighbours 1 Al at 2.31 Å, 3 Dy at 2.75–2.86 Å
S ×9 at 0.3164 0.7805 0.7403; neighbours 1 Al at 2.38 Å, 4 Dy at 2.74–3.38 Å
S ×9 at 0.5508 0.0110 0.0018; neighbours 1 Al at 2.23 Å, 3 Dy at 2.77–2.99 Å
S ×9 at 0.5527 0.0195 0.6650; neighbours 1 Al at 2.23 Å, 3 Dy at 2.74–2.92 Å
S ×9 at 0.8943 0.6908 0.9996; neighbours 1 Al at 2.24 Å, 3 Dy at 2.72–2.88 Å
S ×9 at 0.1052 0.3087 0.8323; neighbours 1 Al at 2.23 Å, 3 Dy at 2.72–2.95 Å
S ×9 at 0.7803 0.6471 0.8355; neighbours 1 Al at 2.23 Å, 3 Dy at 2.81–2.93 Å
S ×9 at 0.4495 0.9885 0.8318; neighbours 1 Al at 2.25 Å, 3 Dy at 2.71–2.92 Å
Volume 720.5 Å³ per formula unit, formation energy -1645 kcal/mol

Dy9Al5Se21
Space group R3 (No. 146), 210 atoms in the conventional cell
Cell: a = 17.303 Å, c = 18.988 Å
Dy ×9 at 0.3051 0.4651 0.5782; neighbours 7 Se at 2.85–3.07 Å
Dy ×9 at 0.9771 0.7970 0.2494; neighbours 8 Se at 2.85–3.56 Å
Dy ×9 at 0.9819 0.8059 0.5718; neighbours 8 Se at 2.86–3.83 Å
Dy ×9 at 0.0226 0.1990 0.4093; neighbours 7 Se at 2.83–3.17 Å
Dy ×9 at 0.0228 0.2027 0.7502; neighbours 8 Se at 2.85–3.56 Å
Dy ×9 at 0.6908 0.5307 0.4065; neighbours 7 Se at 2.86–3.03 Å
Al ×9 at 0.0027 0.6656 0.3844; neighbours 4 Se at 2.35–2.37 Å
Al ×9 at 0.6715 0.6684 0.5510; neighbours 4 Se at 2.35–2.38 Å
Al ×3 at 0.0000 0.0000 0.8589; neighbours 6 Se at 2.53–2.60 Å
Al ×3 at 0.0000 0.0000 0.1740; neighbours 6 Se at 2.44–2.74 Å
Al ×3 at 0.0000 0.0000 0.6750; neighbours 6 Se at 2.44–2.75 Å
Al ×3 at 0.0000 0.0000 0.3577; neighbours 6 Se at 2.53–2.60 Å
Se ×9 at 0.0021 0.6671 0.5081; neighbours 1 Al at 2.35 Å, 3 Dy at 2.85–2.87 Å
Se ×9 at 0.6677 0.6671 0.3413; neighbours 1 Al at 2.35 Å, 3 Dy at 2.84–2.88 Å
Se ×9 at 0.1192 0.7946 0.3309; neighbours 1 Al at 2.36 Å, 3 Dy at 2.90–3.17 Å
Se ×9 at 0.1176 0.8019 0.6677; neighbours 1 Al at 2.36 Å, 3 Dy at 2.87–3.09 Å
Se ×9 at 0.7757 0.1318 0.3329; neighbours 1 Al at 2.37 Å, 3 Dy at 2.85–3.03 Å
Se ×9 at 0.5583 0.5351 0.5000; neighbours 1 Al at 2.36 Å, 3 Dy at 2.85–3.12 Å
Se ×9 at 0.8828 0.1985 0.4973; neighbours 1 Al at 2.36 Å, 3 Dy at 2.94–3.10 Å
Se ×9 at 0.2135 0.8707 0.5009; neighbours 1 Al at 2.38 Å, 4 Dy at 2.83–3.83 Å
Se ×9 at 0.9869 0.8688 0.4266; neighbours 1 Al at 2.53 Å, 4 Dy at 2.87–3.56 Å
Se ×9 at 0.9887 0.8778 0.7730; neighbours 2 Al at 2.60–2.75 Å, 3 Dy at 2.90–2.97 Å
Se ×9 at 0.6559 0.2058 0.4442; neighbours 1 Al at 2.44 Å, 3 Dy at 2.86–3.00 Å
Se ×9 at 0.0115 0.1221 0.2717; neighbours 2 Al at 2.60–2.74 Å, 3 Dy at 2.89–2.97 Å
Se ×9 at 0.0083 0.1263 0.6115; neighbours 1 Al at 2.44 Å, 3 Dy at 2.88–2.98 Å
Se ×9 at 0.3488 0.7991 0.5944; neighbours 1 Al at 2.53 Å, 4 Dy at 2.85–3.56 Å
Volume 820.6 Å³ per formula unit, formation energy -1438 kcal/mol

Dy2Al3Si2
Space group C2/m (No. 12), 14 atoms in the conventional cell
Cell: a = 10.110 Å, b = 4.023 Å, c = 6.550 Å, β = 100.94 °
Dy ×4 at 0.8806 0.5000 0.6773; neighbours 5 Si at 2.87–2.99 Å, 7 Al at 3.00–3.49 Å, 6 Dy at 3.65–4.45 Å
Al ×4 at 0.6945 0.0000 0.8651; neighbours 2 Si at 2.59 Å, 2 Al at 2.77 Å, 5 Dy at 3.16–3.49 Å
Al ×2 at 0.0000 0.0000 0.0000; neighbours 2 Si at 2.70 Å, 4 Dy at 3.00 Å
Si ×4 at 0.9069 0.0000 0.3603; neighbours 1 Si at 2.36 Å, 3 Al at 2.59–2.70 Å, 5 Dy at 2.87–2.99 Å
Volume 130.8 Å³ per formula unit, formation energy -95 kcal/mol

DyAlSi
Space group Cmcm (No. 63), 12 atoms in the conventional cell
Cell: a = 3.959 Å, b = 10.234 Å, c = 5.685 Å
Dy ×4 at 0.5000 0.3057 0.7500; neighbours 5 Si at 2.88–3.02 Å, 6 Al at 3.15–3.44 Å, 6 Dy at 3.65–3.96 Å
Al ×4 at 0.0000 0.5000 0.5000; neighbours 4 Si at 2.65 Å, 2 Al at 2.84 Å, 6 Dy at 3.15–3.44 Å
Si ×4 at 0.0000 0.1007 0.7500; neighbours 4 Al at 2.65 Å, 5 Dy at 2.88–3.02 Å
Volume 57.6 Å³ per formula unit, formation energy -46 kcal/mol